# Relaxed crystal structures (calculated, ±0.03 eV/atom)

MgCu2Fe2O8
Space group P2_1/c (No. 14), 52 atoms in the conventional cell
Cell: a = 6.305 Å, b = 8.234 Å, c = 11.692 Å, β = 92.37 °
Mg ×4 at 0.1147 0.1565 0.5431
Fe ×4 at 0.0951 0.4640 0.3420
Fe ×4 at 0.6038 0.0906 0.6268
Cu ×4 at 0.7361 0.2065 0.3816
Cu ×4 at 0.3838 0.0662 0.1457
O ×4 at 0.0161 0.2170 0.9002
O ×4 at 0.6736 0.0118 0.0951
O ×4 at 0.1942 0.5768 0.9897
O ×4 at 0.0785 0.1121 0.1286
O ×4 at 0.5187 0.8844 0.6565
O ×4 at 0.3181 0.8696 0.2202
O ×4 at 0.8792 0.5450 0.7955
O ×4 at 0.4080 0.2650 0.0757
Volume 151.6 Å³ per formula unit, formation energy -1.153 eV/atom

Na3AlTaSi2PO12
Space group Cc (No. 9), 80 atoms in the conventional cell
Cell: a = 15.096 Å, b = 8.784 Å, c = 8.854 Å, β = 125.91 °
Na ×4 at 0.7448 0.7451 0.4853
Na ×4 at 0.3195 0.5754 0.7532
Na ×4 at 0.1784 0.0576 0.7402
Ta ×4 at 0.3938 0.2444 0.9364
Al ×4 at 0.6041 0.7418 0.0629
Si ×4 at 0.5053 0.4567 0.7560
Si ×4 at 0.8552 0.3920 0.7487
P ×4 at 0.1480 0.4055 0.7676
O ×4 at 0.6627 0.8665 0.9466
O ×4 at 0.5833 0.5626 0.9341
O ×4 at 0.4685 0.8186 0.9069
O ×4 at 0.3364 0.1343 0.0473
O ×4 at 0.4228 0.4316 0.0744
O ×4 at 0.5399 0.1681 0.1014
O ×4 at 0.7560 0.6852 0.2419
O ×4 at 0.5788 0.6472 0.2235
O ×4 at 0.1545 0.4269 0.2416
O ×4 at 0.2344 0.3230 0.7523
O ×4 at 0.4185 0.3593 0.7717
O ×4 at 0.8451 0.5774 0.7580
Volume 237.7 Å³ per formula unit, formation energy -2.893 eV/atom

Cs2K4Fe2O5
Space group C2/m (No. 12), 26 atoms in the conventional cell
Cell: a = 6.988 Å, b = 11.213 Å, c = 6.914 Å, β = 90.61 °
Cs ×4 at 0.6723 0.0000 0.3026
K ×4 at 0.5000 0.7403 0.0000
K ×4 at 0.5000 0.2802 0.5000
Fe ×4 at 0.1969 0.0000 0.1912
O ×2 at 0.0000 0.0000 0.0000
O ×8 at 0.2893 0.8534 0.2705
Volume 270.9 Å³ per formula unit, formation energy -1.498 eV/atom